Crystal structures of LaNi3CuAl (computed, ±7 meV/atom)

1) P2/m, 91.5 Å³ per formula unit, relative energy 0 meV/atom; a = 4.986 Å, b = 4.069 Å, c = 5.117 Å, β = 118.2 °
   La (0.000, 0.000, 0.000): 10 Ni at 2.92–3.27 Å, 4 Cu at 3.22 Å, 4 Al at 3.30 Å, 6 La at 4.07–5.12 Å
   Al (0.500, 0.500, 0.500): 6 Ni at 2.48 Å, 2 Cu at 2.56 Å, 4 La at 3.30 Å
   Cu (0.500, 0.500, 0.000): 6 Ni at 2.56–2.59 Å, 2 Al at 2.56 Å, 4 La at 3.22 Å
   Ni (0.671, 0.000, 0.344): 2 Al at 2.48 Å, 5 Ni at 2.50–3.10 Å, 2 Cu at 2.56 Å, 3 La at 2.92–2.96 Å
   Ni (0.000, 0.500, 0.500): 2 Al at 2.49 Å, 4 Ni at 2.50 Å, 2 Cu at 2.59 Å, 4 La at 3.27 Å

2) P-6m2, 91.8 Å³ per formula unit, relative energy 26 meV/atom; a = 5.249 Å, c = 3.846 Å
   La (0.000, 0.000, 0.000): 3 Al at 3.03 Å, 3 Cu at 3.03 Å, 12 Ni at 3.25 Å, 2 La at 3.85 Å
   Al (0.333, 0.667, 0.000): 6 Ni at 2.45 Å, 3 La at 3.03 Å, 3 Cu at 3.03 Å
   Cu (0.667, 0.333, 0.000): 6 Ni at 2.45 Å, 3 Al at 3.03 Å, 3 La at 3.03 Å
   Ni (0.999, 0.500, 0.500): 2 Cu at 2.45 Å, 2 Al at 2.45 Å, 4 Ni at 2.62 Å, 4 La at 3.25 Å

Crystal structures of LaNiGa (±1.9 kJ/mol)

A) P2_1/c, 61.7 Å³ per formula unit, energy above the lowest 0.0 kJ/mol; a = 6.037 Å, b = 6.312 Å, c = 7.739 Å, β = 123.2 °
   La (0.717, 0.855, 0.916): 6 Ni at 2.76–3.86 Å, 7 Ga at 3.21–3.44 Å, 6 La at 3.44–4.09 Å
   Ga (0.244, 0.866, 0.424): 3 Ni at 2.37–2.43 Å, 7 La at 3.21–3.44 Å
   Ni (0.864, 0.093, 0.320): 3 Ga at 2.37–2.43 Å, 1 Ni at 2.61 Å, 6 La at 2.76–3.86 Å

B) Cmce, 61.9 Å³ per formula unit, energy above the lowest 51.0 kJ/mol; a = 5.523 Å, b = 11.836 Å, c = 7.570 Å
   La (0.000, 0.172, 0.598): 4 Ni at 2.92–2.95 Å, 6 Ga at 3.27–3.66 Å, 7 La at 3.59–4.34 Å
   Ga (0.250, 0.442, 0.750): 4 Ni at 2.60–2.78 Å, 2 Ga at 2.76 Å, 6 La at 3.27–3.66 Å
   Ni (0.000, 0.407, 0.464): 1 Ni at 2.28 Å, 4 Ga at 2.60–2.78 Å, 4 La at 2.92–2.95 Å

Crystal structures of LaNiSb

A) P6_3/mmc, 70.1 Å³ per formula unit, energy above the lowest 0.0 kJ/mol
   La: 6 Ni at 3.29 Å, 6 Sb at 3.29 Å, 8 La at 4.20–4.39 Å
   Ni: 3 Sb at 2.54 Å, 6 La at 3.29 Å
   Sb: 3 Ni at 2.54 Å, 6 La at 3.29 Å
B) F-43m, 80.5 Å³ per formula unit, energy above the lowest 193.9 kJ/mol
   La: 4 Sb at 2.97 Å, 6 Ni at 3.43 Å, 12 La at 4.85 Å
   Ni: 4 Sb at 2.97 Å, 6 La at 3.43 Å
   Sb: 4 Ni at 2.97 Å, 4 La at 2.97 Å

Crystal structures of LaOs2

1) Fd-3m, 57.3 Å³ per formula unit, relative energy 5.9 kJ/mol; a = 7.709 Å; origin choice 2
   La (0.875, 0.875, 0.375): 12 Os at 3.20 Å, 4 La at 3.34 Å
   Os (0.500, 0.500, 0.000): 6 Os at 2.73 Å, 6 La at 3.20 Å
2) P6_3/mmc, 57.1 Å³ per formula unit, relative energy 0.0 kJ/mol; a = 5.376 Å, c = 9.130 Å
   La (0.333, 0.667, 0.435): 12 Os at 3.16–3.26 Å, 4 La at 3.33–3.37 Å
   Os (0.000, 0.000, 0.500): 6 Os at 2.77 Å, 6 La at 3.16 Å
   Os (0.831, 0.169, 0.250): 6 Os at 2.65–2.77 Å, 6 La at 3.17–3.26 Å